Crystal structures (computed, ±0.05 eV/atom)

Ni3Si2
Space group Cmcm (No. 63), 80 atoms in the conventional cell
Cell: a = 12.160 Å, b = 10.761 Å, c = 6.881 Å
Si ×4; neighbours 5 Ni at 2.25–2.40 Å
Si ×4; neighbours 9 Ni at 2.31–2.51 Å
Si ×16; neighbours 8 Ni at 2.28–2.64 Å
Si ×8; neighbours 10 Ni at 2.25–2.72 Å
Ni ×4; neighbours 6 Si at 2.33–2.41 Å, 6 Ni at 2.49–2.56 Å
Ni ×8; neighbours 6 Si at 2.27–2.72 Å, 7 Ni at 2.56–2.73 Å
Ni ×4; neighbours 6 Si at 2.25–2.43 Å, 4 Ni at 2.56–2.68 Å
Ni ×8; neighbours 6 Si at 2.28–2.64 Å, 7 Ni at 2.53–3.08 Å
Ni ×8; neighbours 5 Si at 2.25–2.52 Å, 8 Ni at 2.51–3.08 Å
Ni ×16; neighbours 5 Si at 2.29–2.51 Å, 8 Ni at 2.49–3.07 Å
Volume 56.3 Å³ per formula unit, formation energy -0.503 eV/atom

NiSi
Space group Pnma (No. 62), 8 atoms in the conventional cell
Cell: a = 5.179 Å, b = 3.307 Å, c = 5.600 Å
Si ×4; neighbours 6 Ni at 2.28–2.39 Å, 2 Si at 2.65 Å
Ni ×4; neighbours 6 Si at 2.28–2.39 Å, 4 Ni at 2.68 Å
Volume 24.0 Å³ per formula unit, formation energy -0.469 eV/atom

NiSi2
Space group Fm-3m (No. 225), 12 atoms in the conventional cell
Cell: a = 5.400 Å
Si ×8; neighbours 4 Ni at 2.34 Å
Ni ×4; neighbours 8 Si at 2.34 Å
Volume 39.4 Å³ per formula unit, formation energy -0.309 eV/atom
Same arrangement of atoms: Rb2O, TeN2, SnO2, LuH2

NiSi
Space group P2_13 (No. 198), 8 atoms in the conventional cell
Cell: a = 4.488 Å
Si ×4; neighbours 7 Ni at 2.34–2.44 Å
Ni ×4; neighbours 7 Si at 2.34–2.44 Å, 6 Ni at 2.76 Å
Volume 22.6 Å³ per formula unit, formation energy -0.370 eV/atom
Same arrangement of atoms: AgHg, OsSi, ZrSb, ReSi

Ni2Si
Space group P6_3/mmc (No. 194), 6 atoms in the conventional cell
Cell: a = 3.887 Å, c = 4.962 Å
Si ×2; neighbours 11 Ni at 2.24–2.56 Å
Ni ×2; neighbours 5 Si at 2.24–2.48 Å, 6 Ni at 2.56 Å
Ni ×2; neighbours 8 Ni at 2.48–2.56 Å, 6 Si at 2.56 Å
Volume 32.5 Å³ per formula unit, formation energy -0.498 eV/atom
Same arrangement of atoms: Fe2Sn, Ni2In

Ni3Si
Space group R-3m (No. 166), 12 atoms in the conventional cell
Cell: a = 2.575 Å, c = 22.888 Å
Si ×3; neighbours 6 Ni at 2.33 Å, 6 Si at 2.57 Å
Ni ×6; neighbours 3 Si at 2.33 Å, 9 Ni at 2.51–2.57 Å
Ni ×3; neighbours 12 Ni at 2.51–2.57 Å
Volume 43.8 Å³ per formula unit, formation energy -0.142 eV/atom
Same arrangement of atoms: Mg3In, Mn3Ga, Mn3Ge, MgAg3

Sm2Ni3Si5
Space group Ibam (No. 72), 40 atoms in the conventional cell
Cell: a = 9.600 Å, b = 11.212 Å, c = 5.662 Å
Sm ×8; neighbours 10 Si at 2.88–3.12 Å, 7 Ni at 3.01–3.35 Å, 4 Sm at 3.91–4.07 Å
Si ×4; neighbours 4 Ni at 2.33 Å, 4 Sm at 3.05 Å
Si ×8; neighbours 3 Ni at 2.31–2.63 Å, 2 Si at 2.47 Å, 4 Sm at 3.08–3.12 Å
Si ×8; neighbours 3 Ni at 2.30–2.36 Å, 2 Si at 2.47 Å, 4 Sm at 2.88–3.05 Å
Ni ×4; neighbours 6 Si at 2.36–2.63 Å, 2 Ni at 2.83 Å, 4 Sm at 3.24 Å
Ni ×8; neighbours 5 Si at 2.30–2.33 Å, 5 Sm at 3.01–3.35 Å
Volume 152.3 Å³ per formula unit, formation energy -0.793 eV/atom

SmNiSi2
Space group Cmcm (No. 63), 16 atoms in the conventional cell
Cell: a = 4.062 Å, b = 16.350 Å, c = 3.992 Å
Sm ×4; neighbours 10 Si at 3.05–3.15 Å, 5 Ni at 3.09–3.49 Å, 6 Sm at 3.99–4.06 Å
Si ×4; neighbours 1 Ni at 2.27 Å, 2 Si at 2.40 Å, 6 Sm at 3.05–3.15 Å
Si ×4; neighbours 4 Ni at 2.31–2.33 Å, 4 Sm at 3.07–3.10 Å
Ni ×4; neighbours 5 Si at 2.27–2.33 Å, 5 Sm at 3.09–3.49 Å
Volume 66.3 Å³ per formula unit, formation energy -0.857 eV/atom